## Relaxed crystal structures (calculated, machine-learned potential, ±1.2 kcal/mol per atom)

### Ca3Lu
Space group P6_3/mmc (No. 194), 8 atoms in the conventional cell
Cell: a = 7.570 Å, c = 6.273 Å
Ca ×6; neighbours 8 Ca at 3.69–3.88 Å, 4 Lu at 3.79 Å
Lu ×2; neighbours 12 Ca at 3.79 Å
Volume 155.6 Å³ per formula unit, formation energy 16 kcal/mol

---

### TlCu5V3O13
Space group P-1 (No. 2), 44 atoms in the conventional cell
Cell: a = 6.074 Å, b = 8.251 Å, c = 10.676 Å, α = 97.72 °, β = 92.79 °, γ = 90.47 °
Tl ×2; neighbours 7 O at 2.76–2.96 Å
V ×2; neighbours 4 O at 1.66–1.82 Å
V ×2; neighbours 4 O at 1.67–1.92 Å
V ×2; neighbours 4 O at 1.69–1.74 Å
Cu ×2; neighbours 5 O at 1.94–2.30 Å
Cu ×2; neighbours 5 O at 1.93–2.23 Å
Cu ×2; neighbours 5 O at 1.93–2.24 Å
Cu ×2; neighbours 5 O at 1.92–2.27 Å
Cu ×2; neighbours 5 O at 1.90–2.15 Å
O ×2; neighbours 1 V at 1.67 Å, 1 Cu at 2.30 Å, 2 Tl at 2.78 Å
O ×2; neighbours 1 V at 1.71 Å, 1 Cu at 1.97 Å, 2 Tl at 2.85–2.96 Å
O ×2; neighbours 1 V at 1.72 Å, 2 Cu at 2.00–2.24 Å
O ×2; neighbours 1 V at 1.72 Å, 1 Cu at 1.94 Å
O ×2; neighbours 1 V at 1.67 Å, 2 Cu at 2.23–2.27 Å
O ×2; neighbours 1 V at 1.66 Å, 1 Cu at 1.90 Å
O ×2; neighbours 4 Cu at 1.92–1.93 Å
O ×2; neighbours 1 V at 1.74 Å, 2 Cu at 1.97 Å
O ×2; neighbours 1 V at 1.71 Å, 2 Cu at 1.98–2.15 Å, 1 Tl at 2.95 Å
O ×2; neighbours 1 V at 1.92 Å, 3 Cu at 1.95–1.98 Å
O ×2; neighbours 1 V at 1.69 Å, 1 Cu at 1.94 Å, 1 Tl at 2.76 Å
O ×2; neighbours 1 V at 1.82 Å, 3 Cu at 2.03–2.09 Å
O ×2; neighbours 1 V at 1.74 Å, 2 Cu at 2.00 Å, 1 Tl at 2.88 Å
Volume 264.7 Å³ per formula unit, formation energy -799 kcal/mol

---

### MgNdAu
Space group P-62m (No. 189), 9 atoms in the conventional cell
Cell: a = 7.677 Å, c = 4.122 Å
Nd ×3; neighbours 5 Au at 3.10–3.18 Å, 6 Mg at 3.35–3.45 Å, 6 Nd at 4.01–4.12 Å
Mg ×3; neighbours 4 Au at 2.78–2.97 Å, 2 Mg at 3.22 Å, 6 Nd at 3.35–3.45 Å
Au ×2; neighbours 3 Mg at 2.97 Å, 6 Nd at 3.10 Å
Au ×1; neighbours 6 Mg at 2.78 Å, 3 Nd at 3.18 Å
Volume 70.1 Å³ per formula unit, formation energy -45 kcal/mol

---

### ZnTiSnO4
Space group Pna2_1 (No. 33), 56 atoms in the conventional cell
Cell: a = 8.643 Å, b = 19.666 Å, c = 5.185 Å
Ti ×4; neighbours 4 O at 1.74–1.88 Å
Ti ×4; neighbours 4 O at 1.79–1.84 Å
Zn ×4; neighbours 4 O at 1.95–1.99 Å
Zn ×4; neighbours 4 O at 1.89–1.97 Å
Sn ×4; neighbours 3 O at 2.05–2.23 Å
Sn ×4; neighbours 4 O at 2.18–2.93 Å
O ×4; neighbours 1 Ti at 1.87 Å, 1 Zn at 1.95 Å, 1 Sn at 2.13 Å
O ×4; neighbours 1 Ti at 1.74 Å, 1 Zn at 1.89 Å, 1 Sn at 2.93 Å
O ×4; neighbours 1 Ti at 1.88 Å, 1 Zn at 1.97 Å, 1 Sn at 2.18 Å
O ×4; neighbours 1 Ti at 1.79 Å, 1 Sn at 2.05 Å
O ×4; neighbours 1 Ti at 1.83 Å, 1 Zn at 1.97 Å, 1 Sn at 2.23 Å
O ×4; neighbours 1 Ti at 1.79 Å, 2 Zn at 1.96 Å
O ×4; neighbours 1 Ti at 1.84 Å, 2 Sn at 2.19–2.25 Å
O ×4; neighbours 1 Ti at 1.80 Å, 2 Zn at 1.96–1.99 Å
Volume 110.2 Å³ per formula unit, formation energy -360 kcal/mol